Reactions of Nb2O5 with oxides of group 13 (calculated, ±0.1 eV)

B: reaction B2O3 + Nb2O5 = 2 NbBO4; reaction energy per formula unit formed -0.29 eV; change in volume -12.2 %. Al: reaction Al2O3 + Nb2O5 = 2 AlNbO4; reaction energy per formula unit formed -0.06 eV; change in volume 11.7 %. Ga: reaction Ga2O3 + Nb2O5 = 2 GaNbO4; reaction energy per formula unit formed 0.00 eV; change in volume 9.6 %. In: reaction In2O3 + Nb2O5 = 2 InNbO4; reaction energy per formula unit formed -0.34 eV; change in volume -3.0 %.

---

Average Li voltages between lowest structures, 0 K (±0.19 V)

| composition without Li | step | Li per unit of it | voltage against Li metal (V) |
| --- | --- | --- | --- |
| Zn3Ti6O16 | Li2Zn3Ti6O16 to Li3Zn3Ti6O16 | 2 to 3 | 1.96 |
| CoH8S2O12 | LiCoH8S2O12 to Li2CoH8S2O12 | 1 to 2 | 4.54 |
| Co2S3O12 | Co2S3O12 to Li2Co2S3O12 | 0 to 2 | 5.19 |
| Cr2S3O12 | Cr2S3O12 to LiCr2S3O12 | 0 to 1 | 2.55 |